## Crystal structures (calculated, machine-learned potential, ±0.05 eV per atom)

CeScO3
Space group Pnma (No. 62), 20 atoms in the conventional cell
Cell: a = 5.778 Å, b = 8.004 Å, c = 5.609 Å
Ce ×4 at 0.0512 0.7500 0.9877; neighbours 9 O at 2.35–3.35 Å
Sc ×4 at 0.0000 0.5000 0.5000; neighbours 6 O at 2.09–2.11 Å
O ×4 at 0.0376 0.2500 0.6033; neighbours 2 Sc at 2.09 Å, 3 Ce at 2.35–3.35 Å
O ×8 at 0.2007 0.4455 0.1998; neighbours 2 Sc at 2.09–2.11 Å, 3 Ce at 2.38–2.85 Å
Volume 64.9 Å³ per formula unit, formation energy -19.61 eV per formula unit

---

Na10Zn4Sn4Si5S7O48
Space group P1 (No. 1), 234 atoms in the conventional cell
Cell: a = 8.828 Å, b = 15.181 Å, c = 21.886 Å, α = 91.59 °, β = 90.15 °, γ = 90.12 °
Na: neighbours 5 to 8 O at 2.21–3.01 Å
Zn: neighbours 4 to 6 O at 1.87–2.34 Å
Si: neighbours 4 O at 1.59–1.69 Å
Sn: neighbours 6 O at 1.92–2.24 Å
S: neighbours 4 O at 1.43–1.53 Å
O: neighbours 0 to 1 Si at 1.59–1.69 Å, 0 to 1 Zn at 1.87–2.34 Å, 0 to 3 Na at 2.21–3.01 Å, 0 to 1 S at 1.43–1.53 Å, 0 to 1 Sn at 1.92–2.24 Å
Volume 977.3 Å³ per formula unit, formation energy -161.36 eV per formula unit

---

NaW2O6
Space group I4/mmm (No. 139), 36 atoms in the conventional cell
Cell: a = 7.624 Å, c = 7.600 Å
Na ×2 at 0.0000 0.0000 0.5000; neighbours 12 O at 2.56–2.93 Å
Na ×2 at 0.5000 0.5000 0.5000; neighbours 12 O at 2.46–2.79 Å
W ×8 at 0.2500 0.2500 0.7500; neighbours 6 O at 1.91 Å
O ×8 at 0.2285 0.2285 0.0000; neighbours 2 W at 1.91 Å, 2 Na at 2.46–2.93 Å
O ×16 at 0.0000 0.2462 0.7286; neighbours 2 W at 1.91 Å, 2 Na at 2.56–2.79 Å
Volume 110.4 Å³ per formula unit, formation energy -20.19 eV per formula unit

---

CsMn2P6O18
Space group P1 (No. 1), 27 atoms in the conventional cell
Cell: a = 6.377 Å, b = 8.289 Å, c = 8.501 Å, α = 103.88 °, β = 102.22 °, γ = 106.91 °
Cs ×1 at 0.4827 0.0687 0.0712; neighbours 14 O at 3.09–4.04 Å
Mn ×1 at 0.0175 0.7867 0.2289; neighbours 6 O at 2.08–2.17 Å
Mn ×1 at 0.9644 0.2049 0.7648; neighbours 6 O at 1.91–2.12 Å
P ×1 at 0.8827 0.8022 0.5863; neighbours 4 O at 1.47–1.59 Å
P ×1 at 0.9138 0.5886 0.8213; neighbours 4 O at 1.47–1.59 Å
P ×1 at 0.1210 0.2033 0.4136; neighbours 4 O at 1.47–1.61 Å
P ×1 at 0.0856 0.4017 0.1712; neighbours 4 O at 1.48–1.60 Å
P ×1 at 0.5067 0.7167 0.2782; neighbours 4 O at 1.47–1.60 Å
P ×1 at 0.4886 0.2896 0.7259; neighbours 4 O at 1.49–1.59 Å
O ×1 at 0.8905 0.6391 0.6523; neighbours 2 P at 1.58 Å
O ×1 at 0.1037 0.3644 0.3487; neighbours 2 P at 1.59 Å, 1 Cs at 3.86 Å
O ×1 at 0.6273 0.7155 0.4630; neighbours 2 P at 1.58–1.60 Å
O ×1 at 0.6536 0.4930 0.8117; neighbours 2 P at 1.59 Å
O ×1 at 0.3791 0.2888 0.5404; neighbours 2 P at 1.58–1.61 Å
O ×1 at 0.3464 0.5112 0.1944; neighbours 2 P at 1.59 Å, 1 Cs at 3.96 Å
O ×1 at 0.0543 0.8351 0.4951; neighbours 1 P at 1.47 Å, 1 Mn at 2.15 Å
O ×1 at 0.0305 0.4541 0.8051; neighbours 1 P at 1.51 Å, 1 Mn at 1.91 Å
O ×1 at 0.9534 0.1694 0.5107; neighbours 1 P at 1.49 Å, 1 Mn at 2.09 Å, 1 Cs at 4.00 Å
O ×1 at 0.9367 0.5090 0.1637; neighbours 1 P at 1.48 Å, 1 Mn at 2.11 Å, 1 Cs at 3.72 Å
O ×1 at 0.8970 0.9554 0.7314; neighbours 1 P at 1.51 Å, 1 Mn at 1.92 Å, 1 Cs at 3.91 Å
O ×1 at 0.0238 0.7519 0.9691; neighbours 1 P at 1.47 Å, 1 Mn at 2.17 Å, 1 Cs at 3.09 Å
O ×1 at 0.1119 0.0598 0.2680; neighbours 1 P at 1.47 Å, 1 Mn at 2.09 Å, 2 Cs at 3.17–4.04 Å
O ×1 at 0.0146 0.2348 0.0264; neighbours 1 P at 1.49 Å, 1 Mn at 2.12 Å, 2 Cs at 3.41–3.62 Å
O ×1 at 0.3687 0.8314 0.2964; neighbours 1 P at 1.47 Å, 1 Mn at 2.09 Å, 1 Cs at 3.10 Å
O ×1 at 0.3100 0.2516 0.8133; neighbours 1 P at 1.49 Å, 1 Mn at 2.05 Å, 1 Cs at 3.14 Å
O ×1 at 0.6307 0.1747 0.7233; neighbours 1 P at 1.49 Å, 1 Mn at 2.01 Å, 1 Cs at 3.51 Å
O ×1 at 0.6724 0.7544 0.1819; neighbours 1 P at 1.48 Å, 1 Mn at 2.08 Å, 1 Cs at 3.42 Å
Volume 397.7 Å³ per formula unit, formation energy -65.99 eV per formula unit

---

Cs4Hg2Sn21
Space group Ama2 (No. 40), 108 atoms in the conventional cell
Cell: a = 12.154 Å, b = 17.200 Å, c = 17.210 Å
Cs ×4 at 0.7500 0.7493 0.7499; neighbours 20 Sn at 3.83–4.12 Å
Cs ×4 at 0.0000 0.5000 0.9905; neighbours 20 Sn at 3.97–4.71 Å, 2 Hg at 4.22 Å, 2 Cs at 6.08 Å
Cs ×4 at 0.7500 0.1265 0.8815; neighbours 20 Sn at 3.97–4.70 Å, 3 Hg at 4.27–4.29 Å, 1 Cs at 5.97 Å
Cs ×4 at 0.7500 0.3818 0.6271; neighbours 20 Sn at 3.97–4.69 Å, 3 Hg at 4.25 Å, 1 Cs at 5.97 Å
Sn ×8 at 0.9327 0.4340 0.2518; neighbours 4 Sn at 2.80–2.83 Å, 4 Cs at 3.88–4.71 Å
Sn ×8 at 0.5668 0.5678 0.7496; neighbours 4 Sn at 2.83 Å, 4 Cs at 3.83–4.47 Å
Sn ×8 at 0.5658 0.7517 0.9327; neighbours 4 Sn at 2.82–2.84 Å, 4 Cs at 3.86–4.61 Å
Sn ×8 at 0.9316 0.2503 0.0662; neighbours 4 Sn at 2.82–2.84 Å, 4 Cs at 3.86–4.61 Å
Sn ×8 at 0.0567 0.3079 0.1921; neighbours 4 Sn at 2.83–2.88 Å, 3 Cs at 3.99–4.17 Å
Sn ×4 at 0.7500 0.4617 0.1538; neighbours 4 Sn at 2.83–2.87 Å, 3 Cs at 4.01–4.19 Å
Sn ×8 at 0.8681 0.9076 0.9078; neighbours 1 Hg at 2.77 Å, 3 Sn at 2.83–2.87 Å, 4 Cs at 4.06–4.70 Å
Sn ×8 at 0.4356 0.6895 0.8106; neighbours 1 Hg at 2.75 Å, 3 Sn at 2.83–2.88 Å, 4 Cs at 4.07–4.56 Å
Sn ×4 at 0.7500 0.5332 0.8455; neighbours 1 Hg at 2.75 Å, 3 Sn at 2.84–2.88 Å, 4 Cs at 3.97–4.57 Å
Sn ×8 at 0.6312 0.0939 0.0937; neighbours 1 Hg at 2.77 Å, 3 Sn at 2.83–2.89 Å, 4 Cs at 3.97–4.69 Å
Sn ×4 at 0.7500 0.6550 0.9608; neighbours 4 Sn at 2.83–2.88 Å, 3 Cs at 3.97–4.07 Å
Sn ×4 at 0.7500 0.3480 0.0320; neighbours 1 Hg at 2.75 Å, 3 Sn at 2.84–2.87 Å, 4 Cs at 4.07–4.61 Å
Sn ×4 at 0.2500 0.3747 0.1247; neighbours 4 Sn at 2.86 Å, 4 Cs at 4.38–4.42 Å
Hg ×4 at 0.0000 0.5000 0.5011; neighbours 4 Sn at 2.77 Å, 4 Cs at 4.25–4.27 Å
Hg ×4 at 0.2500 0.6242 0.8745; neighbours 4 Sn at 2.75 Å, 4 Cs at 4.22–4.29 Å
Volume 899.4 Å³ per formula unit, formation energy -6.57 eV per formula unit

---

Sm4Fe3B6
Space group R-3m (No. 166), 39 atoms in the conventional cell
Cell: a = 5.326 Å, c = 22.193 Å
Sm ×6 at 0.0000 0.0000 0.7433; neighbours 6 B at 2.67 Å, 7 Sm at 3.08–4.59 Å, 7 Fe at 3.18–3.51 Å
Sm ×6 at 0.6667 0.3333 0.9233; neighbours 6 B at 2.67 Å, 8 Sm at 3.08–4.59 Å, 6 Fe at 3.18–3.51 Å
Fe ×3 at 0.3333 0.6667 0.6667; neighbours 2 Fe at 2.51 Å, 12 Sm at 3.51 Å
Fe ×6 at 0.0000 0.0000 0.8870; neighbours 6 B at 2.14 Å, 1 Fe at 2.51 Å, 7 Sm at 3.18 Å
B ×18 at 0.9989 0.3333 0.8333; neighbours 3 B at 1.77–1.79 Å, 2 Fe at 2.14 Å, 4 Sm at 2.67 Å
Volume 181.8 Å³ per formula unit, formation energy -4.92 eV per formula unit
Same arrangement of atoms: Er4Co3B6, Ce4Fe3B6, Y4Co3B6, Pr4Co3B6

---

Pb3Fe2P4O17
Space group P4_12_12 (No. 92), 104 atoms in the conventional cell
Cell: a = 9.041 Å, c = 16.529 Å
Fe ×8 at 0.0009 0.2383 0.6303; neighbours 6 O at 1.96–2.02 Å
P ×8 at 0.9641 0.2297 0.4298; neighbours 4 O at 1.52–1.56 Å
P ×8 at 0.7263 0.0077 0.6706; neighbours 4 O at 1.51–1.56 Å
Pb ×4 at 0.6319 0.3681 0.7500; neighbours 8 O at 2.53–2.76 Å
Pb ×8 at 0.5870 0.1478 0.4834; neighbours 7 O at 2.41–3.08 Å
O ×8 at 0.0189 0.2717 0.5134; neighbours 1 P at 1.52 Å, 1 Fe at 1.96 Å, 1 Pb at 3.08 Å
O ×8 at 0.5928 0.3304 0.3735; neighbours 1 P at 1.56 Å, 1 Fe at 2.02 Å, 1 Pb at 2.46 Å
O ×8 at 0.8262 0.3782 0.6346; neighbours 1 P at 1.56 Å, 1 Fe at 2.02 Å, 1 Pb at 2.59 Å
O ×8 at 0.9213 0.3709 0.3824; neighbours 1 P at 1.55 Å, 1 Fe at 2.02 Å, 1 Pb at 2.44 Å
O ×8 at 0.8547 0.0763 0.6218; neighbours 1 P at 1.54 Å, 1 Fe at 1.98 Å, 1 Pb at 2.76 Å
O ×8 at 0.6011 0.1205 0.6812; neighbours 1 P at 1.53 Å, 2 Pb at 2.43–2.53 Å
O ×8 at 0.8355 0.1205 0.4325; neighbours 1 P at 1.53 Å, 2 Pb at 2.41–2.56 Å
O ×8 at 0.7185 0.4537 0.4982; neighbours 1 P at 1.51 Å, 1 Fe at 2.00 Å, 1 Pb at 3.02 Å
O ×4 at 0.3500 0.3500 0.5000; neighbours 2 Pb at 2.83 Å
Volume 337.7 Å³ per formula unit, formation energy -51.49 eV per formula unit

---

Na14Zn5Hf3P12O48
Space group P1 (No. 1), 246 atoms in the conventional cell
Cell: a = 8.914 Å, b = 15.440 Å, c = 21.697 Å, α = 89.72 °, β = 89.74 °, γ = 89.58 °
Na: neighbours 6 to 9 O at 2.24–3.05 Å
Hf: neighbours 6 O at 1.98–2.14 Å
Zn: neighbours 5 to 6 O at 1.96–2.34 Å
P: neighbours 4 O at 1.49–1.58 Å
O: neighbours 1 P at 1.49–1.58 Å, 0 to 1 Zn at 1.96–2.34 Å, 0 to 3 Na at 2.24–3.05 Å, 0 to 1 Hf at 1.98–2.14 Å
Volume 995.4 Å³ per formula unit, formation energy -216.48 eV per formula unit

* * *

## Crystal structures (±1.2 kcal/mol per atom)

### Mg16GdAl12
Space group R3m (No. 160), 87 atoms in the conventional cell
Cell: a = 15.072 Å, c = 8.868 Å
Gd ×3 at 0.3333 0.6667 0.2944
Mg ×9 at 0.2192 0.7808 0.7835
Mg ×3 at 0.6667 0.3333 0.3366
Mg ×9 at 0.1335 0.8665 0.5504
Mg ×9 at 0.2230 0.7770 0.1670
Mg ×18 at 0.3389 0.3652 0.9724
Al ×9 at 0.3944 0.6056 0.9776
Al ×9 at 0.1212 0.8788 0.0684
Al ×18 at 0.4856 0.3354 0.1491
Volume 581.5 Å³ per formula unit, formation energy -52 kcal/mol

### Cu4AlIn3Se8
Space group P1 (No. 1), 16 atoms in the conventional cell
Cell: a = 5.720 Å, b = 6.996 Å, c = 10.696 Å, α = 77.44 °, β = 74.50 °, γ = 65.88 °
Al ×1 at 0.7480 0.6246 0.8751
In ×1 at 0.7516 0.1252 0.3749
In ×1 at 0.5053 0.7499 0.2454
In ×1 at 0.4947 0.2498 0.7548
Cu ×1 at 0.2475 0.3815 0.1194
Cu ×1 at 0.2526 0.8687 0.6308
Cu ×1 at 0.0037 0.9977 0.9946
Cu ×1 at 0.9961 0.5027 0.5052
Se ×1 at 0.0967 0.3188 0.9461
Se ×1 at 0.1321 0.7997 0.4485
Se ×1 at 0.6320 0.5726 0.6894
Se ×1 at 0.6267 0.0781 0.1724
Se ×1 at 0.3728 0.6872 0.0496
Se ×1 at 0.3509 0.1858 0.5645
Se ×1 at 0.9037 0.4391 0.3136
Se ×1 at 0.8854 0.9185 0.8156
Volume 373.6 Å³ per formula unit, formation energy -241 kcal/mol

### LaCBr
Space group C2/m (No. 12), 12 atoms in the conventional cell
Cell: a = 7.449 Å, b = 4.045 Å, c = 9.971 Å, β = 94.22 °
La ×4 at 0.1437 0.0000 0.1551
C ×4 at 0.4273 0.0000 0.0337
Br ×4 at 0.1732 0.0000 0.6534
Volume 74.9 Å³ per formula unit, formation energy -88 kcal/mol

### Li2MnF4
Space group C2/m (No. 12), 28 atoms in the conventional cell
Cell: a = 12.725 Å, b = 3.475 Å, c = 7.324 Å, β = 97.48 °
Li ×4 at 0.9045 0.0000 0.0990
Li ×4 at 0.9379 0.5000 0.7488
Mn ×4 at 0.7445 0.0000 0.7105
F ×4 at 0.7356 0.5000 0.8555
F ×4 at 0.9186 0.5000 0.2106
F ×4 at 0.6725 0.0000 0.4384
F ×4 at 0.9133 0.0000 0.8439
Volume 80.3 Å³ per formula unit, formation energy -491 kcal/mol

### FeTaO4
Space group Pna2_1 (No. 33), 24 atoms in the conventional cell
Cell: a = 5.591 Å, b = 9.253 Å, c = 5.004 Å
Ta ×4 at 0.0863 0.1277 0.7367
Fe ×4 at 0.9245 0.3795 0.2551
O ×4 at 0.3716 0.2399 0.9162
O ×4 at 0.1391 0.2397 0.4231
O ×4 at 0.8626 0.4877 0.5865
O ×4 at 0.6320 0.4905 0.0797
Volume 64.7 Å³ per formula unit, formation energy -347 kcal/mol

### MgCu2Mn2V2O8
Space group Pm (No. 6), 15 atoms in the conventional cell
Cell: a = 5.763 Å, b = 6.291 Å, c = 5.816 Å, β = 119.47 °
Mg ×1 at 0.8493 0.5000 0.6921
Mn ×2 at 0.0707 0.7751 0.1438
V ×1 at 0.5791 0.5000 0.1576
V ×1 at 0.3954 0.0000 0.7907
Cu ×1 at 0.2969 0.5000 0.5897
Cu ×1 at 0.6994 0.0000 0.3988
O ×2 at 0.7028 0.7045 0.4033
O ×2 at 0.2722 0.2121 0.5436
O ×1 at 0.7793 0.5000 0.9961
O ×1 at 0.2284 0.0000 0.9791
O ×1 at 0.2188 0.5000 0.9994
O ×1 at 0.7497 0.0000 0.9776
Volume 183.6 Å³ per formula unit, formation energy -650 kcal/mol